Mixtures of solids and their lowest-energy products at 0 K (computed)

ThSe2 + Tb2Se3: no products of lower energy found
In2S3 + Er2S3: no products of lower energy found
2 EuCl3 + Mo ⟶ 2 EuCl2 + MoCl2   -25 ± 4 kcal/mol
4 K2Se + 27 Zn ⟶ 2 KZn13 + K6ZnSe4   -9 ± 30 kcal/mol
LaCl3 + Gd: no products of lower energy found
3 PbCl4 + 4 Nd ⟶ 3 Pb + 4 NdCl3   -744 ± 9 kcal/mol
B2S3 + WS2: no products of lower energy found
PbF4 + MgF2 ⟶ MgPbF6   -7 ± 1.3 kcal/mol


Au2O3 + 2 Sm -> 2 Au + Sm2O3   -1787 ± 13 kJ/mol
La2Te3 + CdTe: no products of lower energy found


PCl5 + Ta -> P + TaCl5   -4.51 ± 0.14 eV
BaS + Ir: no products of lower energy found
5 Hg2F2 + 2 Nb -> 10 Hg + 2 NbF5   -12.64 ± 0.4 eV
Pm2S3 + Lu -> LuS + 2 PmS   -1.97 ± 0.2 eV


Ce2O3 + 2 ZrO2 ⟶ Ce2Zr2O7
Formation energies (kJ/mol): Ce2O3 -1810; ZrO2 -1100; Ce2Zr2O7 -4093.
ΔE = 1×(-4093) − 1×(-1810) − 2×(-1100) = -83 ± 18 kJ/mol

28 TlI3 + 21 Hf ⟶ 19 HfI3 + Hf2Tl + 27 TlI
Formation energies (kJ/mol): TlI3 -129.53; Hf 0.00; HfI3 -388.88; Hf2Tl -41.36; TlI -123.48.
ΔE = 19×(-388.88) + 1×(-41.36) + 27×(-123.48) − 28×(-129.53) − 21×(0.00) ≈ -7137 ± 80 kJ/mol

Er2Se3 + 2 La ⟶ Er + LaSe + LaErSe2
Formation energies (kJ/mol): Er2Se3 -1042; La 0; Er 0; LaSe -427; LaErSe2 -817.
ΔE = 1×(0) + 1×(-427) + 1×(-817) − 1×(-1042) − 2×(0) = -202 ± 30 kJ/mol